# Relaxed crystal structures (computed, ±0.07 eV/atom)

### Li3CrB2O6
Space group P2_1/c (No. 14), 48 atoms in the conventional cell
Cell: a = 8.891 Å, b = 5.806 Å, c = 9.422 Å, β = 116.52 °
Li ×4 at 0.8770 0.2580 0.5932
Li ×4 at 0.7544 0.0110 0.7620
Li ×4 at 0.6056 0.7244 0.9834
Cr ×4 at 0.7640 0.9793 0.2728
B ×4 at 0.9289 0.6972 0.5601
B ×4 at 0.5611 0.3153 0.8245
O ×4 at 0.8040 0.5829 0.5803
O ×4 at 0.9247 0.2631 0.8136
O ×4 at 0.9108 0.7662 0.9076
O ×4 at 0.5861 0.7615 0.6735
O ×4 at 0.5930 0.2717 0.6964
O ×4 at 0.6929 0.4374 0.9420
Volume 108.8 Å³ per formula unit, formation energy -2.542 eV/atom

### BaClO
Space group P2_12_12_1 (No. 19), 12 atoms in the conventional cell
Cell: a = 4.644 Å, b = 7.587 Å, c = 7.822 Å
Ba ×4 at 0.0234 0.5395 0.4161
Cl ×4 at 0.0418 0.2357 0.6949
O ×4 at 0.9560 0.4018 0.0946
Volume 68.9 Å³ per formula unit, formation energy -2.253 eV/atom

### RuZn3
Space group I4/mmm (No. 139), 16 atoms in the conventional cell
Cell: a = 3.756 Å, c = 15.465 Å
Zn ×4 at 0.0000 0.0000 0.6289
Zn ×4 at 0.0000 0.5000 0.5000
Zn ×4 at 0.0000 0.5000 0.7500
Ru ×4 at 0.0000 0.0000 0.8828
Volume 54.5 Å³ per formula unit, formation energy -0.152 eV/atom

### KInMo2O8
Space group Pnma (No. 62), 48 atoms in the conventional cell
Cell: a = 14.397 Å, b = 5.893 Å, c = 8.566 Å
K ×4 at 0.8715 0.2500 0.5368
In ×4 at 0.6001 0.2500 0.7058
Mo ×4 at 0.7829 0.2500 0.0052
Mo ×4 at 0.0443 0.2500 0.2135
O ×4 at 0.3328 0.7500 0.0741
O ×4 at 0.1608 0.2500 0.2547
O ×8 at 0.5108 0.5075 0.8009
O ×8 at 0.8075 0.5030 0.1120
O ×4 at 0.3547 0.2500 0.6529
O ×4 at 0.4738 0.7500 0.5105
Volume 181.7 Å³ per formula unit, formation energy -2.062 eV/atom

### Li5La3Nb2O12
Space group Ia-3d (No. 230), 176 atoms in the conventional cell
Cell: a = 12.956 Å
Li ×24 at 0.1250 0.0000 0.7500
Li ×16 at 0.1250 0.1250 0.1250
La ×24 at 0.5000 0.2500 0.8750
Nb ×16 at 0.5000 0.0000 0.0000
O ×96 at 0.3939 0.8048 0.7715
Volume 271.8 Å³ per formula unit, formation energy -2.721 eV/atom
Same arrangement of atoms: Li5La3Ta2O12

### ThNi3Al2
Space group Cmmm (No. 65), 12 atoms in the conventional cell
Cell: a = 5.190 Å, b = 8.692 Å, c = 4.116 Å
Th ×2 at 0.0000 0.0000 0.5000
Al ×4 at 0.2500 0.7500 0.0000
Ni ×4 at 0.5000 0.8311 0.5000
Ni ×2 at 0.5000 0.0000 0.0000
Volume 92.8 Å³ per formula unit, formation energy -0.603 eV/atom

### AgInSe2
Space group R-3m (No. 166), 12 atoms in the conventional cell
Cell: a = 3.913 Å, c = 19.739 Å
In ×3 at 0.3333 0.6667 0.1667
Ag ×3 at 0.0000 0.0000 0.0000
Se ×6 at 0.0000 0.0000 0.2462
Volume 87.3 Å³ per formula unit, formation energy -0.467 eV/atom
Same arrangement of atoms: ZrUN2, CePrO2, TlSbTe2, SmYSe2

### HgHo2O4
Space group C2/m (No. 12), 28 atoms in the conventional cell
Cell: a = 13.450 Å, b = 3.586 Å, c = 9.987 Å, β = 122.49 °
Ho ×4 at 0.6191 0.5000 0.9607
Ho ×4 at 0.3393 0.0000 0.6993
Hg ×4 at 0.8866 0.5000 0.3381
O ×4 at 0.4173 0.5000 0.8472
O ×4 at 0.7344 0.0000 0.1140
O ×4 at 0.7976 0.5000 0.4451
O ×4 at 0.4650 0.0000 0.2177
Volume 101.6 Å³ per formula unit, formation energy -2.955 eV/atom